Relaxed crystal structures (calculated, ±1.2 kcal/mol per atom)

### RbMoO3
Space group Pm-3m (No. 221), 5 atoms in the conventional cell
Cell: a = 3.949 Å
Rb ×1 at 0.5000 0.5000 0.5000; neighbours 12 O at 2.79 Å
Mo ×1 at 0.0000 0.0000 0.0000; neighbours 6 O at 1.97 Å
O ×3 at 0.5000 0.0000 0.0000; neighbours 2 Mo at 1.97 Å, 4 Rb at 2.79 Å
Volume 61.6 Å³ per formula unit, formation energy -240 kcal/mol
Same arrangement of atoms: SrZrO3, KAgCl3, BeHgO3, LuSiO3

### BaCO3
Space group R3m (No. 160), 15 atoms in the conventional cell
Cell: a = 5.320 Å, c = 8.955 Å
Ba ×3 at 0.3333 0.6667 0.6936; neighbours 9 O at 2.72–2.83 Å
C ×3 at 0.3333 0.6667 0.1342; neighbours 3 O at 1.29 Å
O ×9 at 0.0542 0.5271 0.1312; neighbours 1 C at 1.29 Å, 3 Ba at 2.72–2.83 Å
Volume 73.2 Å³ per formula unit, formation energy -291 kcal/mol
Same arrangement of atoms: RbNO3, KNO3

### C2H11N11O3
Space group P-1 (No. 2), 54 atoms in the conventional cell
Cell: a = 6.823 Å, b = 8.023 Å, c = 9.064 Å, α = 88.10 °, β = 75.37 °, γ = 80.17 °
H ×2 at 0.5372 0.7550 0.0038; neighbours 1 N at 1.02 Å
H ×2 at 0.9822 0.3662 0.1377; neighbours 1 N at 1.02 Å
H ×2 at 0.6567 0.5751 0.2674; neighbours 1 O at 0.97 Å
H ×2 at 0.2824 0.8265 0.3011; neighbours 1 N at 1.01 Å
H ×2 at 0.0457 0.4677 0.3696; neighbours 1 N at 1.02 Å
H ×2 at 0.2748 0.6451 0.5162; neighbours 1 N at 1.02 Å
H ×2 at 0.2905 0.5773 0.9927; neighbours 1 N at 1.02 Å
H ×2 at 0.5738 0.4062 0.2862; neighbours 1 O at 0.97 Å
H ×2 at 0.6728 0.1238 0.0242; neighbours 1 N at 1.01 Å
H ×2 at 0.1842 0.2548 0.1832; neighbours 1 N at 1.02 Å
H ×2 at 0.0773 0.7945 0.5456; neighbours 1 N at 1.02 Å
C ×2 at 0.1989 0.6254 0.2223; neighbours 3 N at 1.32–1.34 Å
C ×2 at 0.2698 0.1202 0.5990; neighbours 3 N at 1.32–1.44 Å
N ×2 at 0.4124 0.2729 0.4298; neighbours 2 N at 1.32 Å
N ×2 at 0.1279 0.3693 0.1452; neighbours 2 H at 1.02 Å, 1 N at 1.40 Å
N ×2 at 0.3577 0.2571 0.5806; neighbours 1 C at 1.33 Å, 1 N at 1.33 Å
N ×2 at 0.3581 0.1498 0.3632; neighbours 2 N at 1.32 Å
N ×2 at 0.3859 0.7985 0.0502; neighbours 2 H at 1.01 Å, 1 N at 1.40 Å
N ×2 at 0.1144 0.4881 0.2589; neighbours 1 H at 1.02 Å, 1 C at 1.32 Å, 1 N at 1.40 Å
N ×2 at 0.1418 0.6861 0.4847; neighbours 2 H at 1.02 Å, 1 N at 1.41 Å
N ×2 at 0.1933 0.7359 0.3313; neighbours 1 H at 1.01 Å, 1 C at 1.34 Å, 1 N at 1.41 Å
N ×2 at 0.1910 0.0528 0.7472; neighbours 2 O at 1.22 Å, 1 C at 1.44 Å
N ×2 at 0.2818 0.6597 0.0782; neighbours 1 H at 1.02 Å, 1 C at 1.33 Å, 1 N at 1.40 Å
N ×2 at 0.2660 0.0499 0.4697; neighbours 1 C at 1.32 Å, 1 N at 1.34 Å
O ×2 at 0.2020 0.1305 0.8579; neighbours 1 N at 1.22 Å
O ×2 at 0.6621 0.4708 0.2137; neighbours 2 H at 0.97 Å
O ×2 at 0.8793 0.0786 0.2467; neighbours 1 N at 1.22 Å
Volume 236.5 Å³ per formula unit, formation energy -18 kcal/mol

Reactions of Rb2O with oxides of group 6 (±11 kJ/mol)

element	reaction	reaction energy per formula unit formed (kJ/mol)
Cr	CrO3 + Rb2O → Rb2CrO4	-493
Mo	MoO3 + Rb2O → Rb2MoO4	-428
W	WO3 + Rb2O → Rb2WO4	-399

Average Mg voltages between lowest structures, 0 K

composition without Mg,step,Mg per unit of it,voltage against Mg metal (V),± (V)
MoO2,MoO2 to MgMo2O4,0 to 0.5,1.56,0.12
NaMn2O4,NaMn2O4 to NaMgMn2O4,0 to 1,2.10,0.12
NaMo2O8,Na3Mg4Mo6O24 to Na2Mg3Mo4O16,1.33 to 1.5,4.87,0.3